Relaxed crystal structures (calculated, ±0.7 kcal/mol per atom)

### Li3La7Fe2O16
Space group Cm (No. 8), 56 atoms in the conventional cell
Cell: a = 10.540 Å, b = 10.591 Å, c = 6.957 Å, β = 112.72 °
Li ×4 at 0.2413 0.7456 0.9700; neighbours 5 O at 1.90–2.07 Å
Li ×2 at 0.2081 0.5000 0.6565; neighbours 2 O at 1.96–2.17 Å
La ×2 at 0.3137 0.5000 0.2646; neighbours 9 O at 2.49–2.76 Å
La ×4 at 0.0706 0.7487 0.2873; neighbours 9 O at 2.33–2.70 Å
La ×4 at 0.9297 0.7484 0.7255; neighbours 9 O at 2.32–2.73 Å
La ×2 at 0.8234 0.5000 0.2844; neighbours 9 O at 2.43–2.72 Å
La ×2 at 0.6768 0.5000 0.7223; neighbours 9 O at 2.42–2.63 Å
Fe ×2 at 0.4947 0.5000 0.9971; neighbours 6 O at 1.79–2.23 Å
Fe ×2 at 0.9992 0.5000 0.9920; neighbours 6 O at 1.79–2.35 Å
O ×2 at 0.4133 0.5000 0.6533; neighbours 1 Li at 2.17 Å, 1 Fe at 2.21 Å, 4 La at 2.49–2.71 Å
O ×4 at 0.8811 0.1233 0.0083; neighbours 1 Fe at 1.79 Å, 1 Li at 1.90 Å, 3 La at 2.52–2.60 Å
O ×4 at 0.6213 0.3797 0.0060; neighbours 1 Fe at 1.83 Å, 1 Li at 1.98 Å, 4 La at 2.59–2.62 Å
O ×4 at 0.1647 0.7689 0.6493; neighbours 1 Li at 2.07 Å, 4 La at 2.33–2.73 Å
O ×4 at 0.8421 0.7468 0.3646; neighbours 5 La at 2.32–2.76 Å
O ×4 at 0.1199 0.6236 0.0121; neighbours 1 Fe at 1.79 Å, 1 Li at 1.92 Å, 3 La at 2.49–2.58 Å
O ×2 at 0.0911 0.5000 0.3587; neighbours 1 Li at 1.96 Å, 1 Fe at 2.35 Å, 4 La at 2.66 Å
O ×2 at 0.8960 0.5000 0.6609; neighbours 1 Fe at 2.13 Å, 4 La at 2.43–2.67 Å
O ×4 at 0.8793 0.6199 0.0096; neighbours 1 Fe at 1.83 Å, 1 Li at 1.98 Å, 4 La at 2.55–2.62 Å
O ×2 at 0.5838 0.5000 0.3451; neighbours 1 Fe at 2.23 Å, 5 La at 2.42–2.72 Å
Volume 358.2 Å³ per formula unit, formation energy -1950 kcal/mol

### CsMnF3
Space group P6_3/mmc (No. 194), 30 atoms in the conventional cell
Cell: a = 6.187 Å, c = 15.012 Å
Cs ×2 at 0.0000 0.0000 0.7500; neighbours 12 F at 3.10–3.12 Å
Cs ×4 at 0.6667 0.3333 0.5977; neighbours 12 F at 3.05–3.21 Å
Mn ×2 at 0.0000 0.0000 0.5000; neighbours 6 F at 2.13 Å
Mn ×4 at 0.6667 0.3333 0.1516; neighbours 6 F at 2.10–2.14 Å
F ×12 at 0.1654 0.8346 0.5792; neighbours 2 Mn at 2.10–2.13 Å, 4 Cs at 3.11–3.21 Å
F ×6 at 0.0435 0.5218 0.7500; neighbours 2 Mn at 2.14 Å, 4 Cs at 3.05–3.10 Å
Volume 82.9 Å³ per formula unit, formation energy -352 kcal/mol
Same arrangement of atoms: RbNiF3, RbMgF3, RbMgCl3, RbMgH3

### Ce4Si4N7ClO3
Space group P2_12_12_1 (No. 19), 76 atoms in the conventional cell
Cell: a = 10.308 Å, b = 10.379 Å, c = 10.504 Å
Ce ×4 at 0.3154 0.6885 0.0432; neighbours 3 O at 2.31–2.53 Å, 3 N at 2.55–2.59 Å, 1 Cl at 2.95 Å
Ce ×4 at 0.6064 0.1074 0.1006; neighbours 4 N at 2.45–2.61 Å, 2 O at 2.56 Å, 1 Cl at 3.20 Å
Ce ×4 at 0.6941 0.4509 0.1805; neighbours 2 O at 2.32–2.53 Å, 4 N at 2.46–2.66 Å, 1 Cl at 2.97 Å
Ce ×4 at 0.9561 0.1856 0.1909; neighbours 4 N at 2.26–2.62 Å, 2 O at 2.54–2.56 Å, 1 Cl at 3.01 Å
Si ×4 at 0.0731 0.9279 0.0716; neighbours 1 O at 1.65 Å, 3 N at 1.68–1.70 Å
Si ×4 at 0.2480 0.1973 0.0762; neighbours 4 N at 1.71–1.75 Å
Si ×4 at 0.5801 0.7425 0.1954; neighbours 1 O at 1.67 Å, 3 N at 1.70–1.72 Å
Si ×4 at 0.8040 0.9184 0.2448; neighbours 1 O at 1.67 Å, 3 N at 1.69–1.73 Å
N ×4 at 0.1353 0.0771 0.0575; neighbours 2 Si at 1.68–1.72 Å, 2 Ce at 2.58 Å
N ×4 at 0.7864 0.2596 0.0760; neighbours 1 Si at 1.71 Å, 3 Ce at 2.26–2.46 Å
N ×4 at 0.5544 0.6333 0.0772; neighbours 2 Si at 1.70 Å, 2 Ce at 2.55–2.61 Å
N ×4 at 0.1519 0.3250 0.1304; neighbours 2 Si at 1.69–1.75 Å, 2 Ce at 2.56 Å
N ×4 at 0.9228 0.9415 0.1353; neighbours 2 Si at 1.69 Å, 2 Ce at 2.56–2.62 Å
N ×4 at 0.6741 0.8703 0.1518; neighbours 2 Si at 1.70–1.73 Å, 2 Ce at 2.59–2.61 Å
N ×4 at 0.3715 0.1518 0.1764; neighbours 2 Si at 1.72 Å, 2 Ce at 2.59–2.66 Å
Cl ×4 at 0.9279 0.5762 0.0699; neighbours 4 Ce at 2.95–3.20 Å
O ×4 at 0.1664 0.8336 0.1590; neighbours 1 Si at 1.65 Å, 3 Ce at 2.47–2.54 Å
O ×4 at 0.2382 0.5672 0.2115; neighbours 1 Si at 1.67 Å, 3 Ce at 2.31–2.58 Å
O ×4 at 0.4292 0.7853 0.2339; neighbours 1 Si at 1.67 Å, 3 Ce at 2.32–2.56 Å
Volume 280.9 Å³ per formula unit, formation energy -949 kcal/mol

### MoWTeSe2S
Space group P3m1 (No. 156), 12 atoms in the conventional cell
Cell: a = 3.298 Å, c = 34.982 Å
Te ×1 at 0.6667 0.3333 0.7123; neighbours 3 W at 2.68 Å, 6 Te at 3.30 Å
Te ×1 at 0.6667 0.3333 0.6041; neighbours 3 W at 2.69 Å, 6 Te at 3.30 Å
Mo ×1 at 0.6667 0.3333 0.4635; neighbours 6 Se at 2.53 Å
Mo ×1 at 0.0000 0.0000 0.2799; neighbours 6 Se at 2.52 Å
W ×1 at 0.6667 0.3333 0.1013; neighbours 6 S at 2.44 Å
W ×1 at 0.0000 0.0000 0.6582; neighbours 6 Te at 2.68 Å, 6 W at 3.30 Å
Se ×1 at 0.6667 0.3333 0.3273; neighbours 3 Mo at 2.52 Å
Se ×1 at 0.0000 0.0000 0.4161; neighbours 3 Mo at 2.53 Å
Se ×1 at 0.0000 0.0000 0.5109; neighbours 3 Mo at 2.53 Å
Se ×1 at 0.6667 0.3333 0.2325; neighbours 3 Mo at 2.52 Å
S ×1 at 0.0000 0.0000 0.0578; neighbours 3 W at 2.44 Å
S ×1 at 0.0000 0.0000 0.1448; neighbours 3 W at 2.44 Å
Volume 164.7 Å³ per formula unit, formation energy -79 kcal/mol